## Crystal structures of Fe2Al (computed, ±0.5 kcal/mol)

a) Fd-3m, 37.9 Å³ per formula unit, relative energy 10.8 kcal/mol; a = 6.719 Å; origin choice 2
   Al (0.625, 0.125, 0.125): 12 Fe at 2.79 Å, 4 Al at 2.91 Å
   Fe (0.750, 0.000, 0.750): 6 Fe at 2.38 Å, 6 Al at 2.79 Å
b) P-3m1, 36.6 Å³ per formula unit, relative energy 0.0 kcal/mol; a = 4.067 Å, c = 2.559 Å
   Al (0.000, 0.000, 0.500): 12 Fe at 2.53–2.84 Å, 2 Al at 2.56 Å
   Fe (0.667, 0.333, 0.127): 8 Fe at 2.44–3.03 Å, 6 Al at 2.53–2.84 Å